Crystal structures (calculated, machine-learned potential, ±3 kJ/mol per atom)

### Li2Nb4O11
Space group C2/m (No. 12), 34 atoms in the conventional cell
Cell: a = 15.592 Å, b = 3.800 Å, c = 9.042 Å, β = 123.81 °
Li ×4 at 0.3603 0.0000 0.5384; neighbours 4 O at 1.90–2.16 Å
Nb ×4 at 0.8534 0.0000 0.8337; neighbours 6 O at 1.76–2.35 Å
Nb ×4 at 0.3612 0.0000 0.1514; neighbours 6 O at 1.73–2.47 Å
O ×4 at 0.3275 0.5000 0.0665; neighbours 4 Nb at 2.01–2.47 Å
O ×4 at 0.1502 0.5000 0.1028; neighbours 3 Nb at 1.99–2.20 Å
O ×4 at 0.3376 0.5000 0.6252; neighbours 1 Nb at 1.76 Å, 2 Li at 2.16 Å
O ×4 at 0.6940 0.0000 0.7106; neighbours 2 Nb at 1.87–2.08 Å, 1 Li at 1.91 Å
O ×4 at 0.4935 0.0000 0.3040; neighbours 1 Nb at 1.73 Å, 1 Li at 1.90 Å
O ×2 at 0.5000 0.5000 0.0000; neighbours 2 Nb at 1.91 Å
Volume 222.6 Å³ per formula unit, formation energy -4559 kJ/mol

---

### MgCo7O12
Space group P1 (No. 1), 20 atoms in the conventional cell
Cell: a = 4.800 Å, b = 4.885 Å, c = 9.548 Å, α = 84.28 °, β = 77.03 °, γ = 60.92 °
Mg ×1 at 0.8382 0.8590 0.9949; neighbours 6 O at 1.98–2.14 Å
Co ×1 at 0.0578 0.8489 0.2564; neighbours 6 O at 1.85–1.98 Å
Co ×1 at 0.5286 0.4820 0.9861; neighbours 6 O at 1.92–2.19 Å
Co ×1 at 0.2764 0.4945 0.7453; neighbours 6 O at 1.83–1.94 Å
Co ×1 at 0.0490 0.3912 0.5279; neighbours 5 O at 1.80–2.11 Å
Co ×1 at 0.3944 0.1766 0.2499; neighbours 6 O at 1.86–1.98 Å
Co ×1 at 0.5966 0.8440 0.7467; neighbours 6 O at 1.83–1.95 Å
Co ×1 at 0.7253 0.5139 0.2561; neighbours 6 O at 1.86–1.97 Å
O ×1 at 0.2484 0.7959 0.8644; neighbours 3 Co at 1.88–1.96 Å, 1 Mg at 1.98 Å
O ×1 at 0.9875 0.7655 0.6310; neighbours 3 Co at 1.83–2.03 Å
O ×1 at 0.3333 0.5095 0.3566; neighbours 4 Co at 1.87–2.11 Å
O ×1 at 0.1086 0.5291 0.1410; neighbours 4 Co at 1.89–2.14 Å, 1 Mg at 2.14 Å
O ×1 at 0.5326 0.1797 0.8650; neighbours 3 Co at 1.90–1.95 Å, 1 Mg at 2.08 Å
O ×1 at 0.3429 0.1640 0.6376; neighbours 3 Co at 1.80–1.86 Å
O ×1 at 0.6774 0.8499 0.3537; neighbours 3 Co at 1.85–1.89 Å
O ×1 at 0.4587 0.8247 0.1406; neighbours 4 Co at 1.89–2.19 Å, 1 Mg at 2.10 Å
O ×1 at 0.8674 0.5509 0.8654; neighbours 3 Co at 1.88–1.94 Å, 1 Mg at 1.98 Å
O ×1 at 0.6188 0.5398 0.6385; neighbours 3 Co at 1.83–1.90 Å
O ×1 at 0.0133 0.1949 0.3610; neighbours 4 Co at 1.86–2.02 Å
O ×1 at 0.7734 0.1786 0.1386; neighbours 4 Co at 1.89–2.08 Å, 1 Mg at 2.04 Å
Volume 190.6 Å³ per formula unit, formation energy -2443 kJ/mol

---

### Lu2FeS4
Space group Fd-3m (No. 227), 56 atoms in the conventional cell, origin choice 2
Cell: a = 10.811 Å
Lu ×16 at 0.0000 0.7500 0.2500; neighbours 6 S at 2.67 Å
Fe ×8 at 0.8750 0.8750 0.8750; neighbours 4 S at 2.41 Å
S ×32 at 0.7465 0.7465 0.7465; neighbours 1 Fe at 2.41 Å, 3 Lu at 2.67 Å
Volume 157.9 Å³ per formula unit, formation energy -1208 kJ/mol

---

### Li4Co2MnO7
Space group C2/m (No. 12), 56 atoms in the conventional cell
Cell: a = 4.959 Å, b = 2.798 Å, c = 33.593 Å, β = 94.12 °
Li ×4 at 0.5917 0.0000 0.7155; neighbours 6 O at 2.04–2.12 Å
Li ×4 at 0.3731 0.5000 0.5745; neighbours 6 O at 2.01–2.27 Å
Li ×4 at 0.2297 0.5000 0.1377; neighbours 6 O at 2.07–2.12 Å
Li ×2 at 0.5000 0.5000 0.0000; neighbours 6 O at 2.08–2.11 Å
Li ×2 at 0.5000 0.0000 0.5000; neighbours 6 O at 2.09–2.12 Å
Mn ×4 at 0.4317 0.5000 0.7894; neighbours 6 O at 1.91–2.17 Å, 2 Mn at 2.80 Å
Co ×4 at 0.7281 0.5000 0.6477; neighbours 6 O at 1.90–1.94 Å
Co ×4 at 0.3662 0.0000 0.0689; neighbours 6 O at 1.92 Å
O ×4 at 0.7856 0.5000 0.7556; neighbours 3 Mn at 1.91–2.16 Å, 3 Li at 2.10–2.12 Å
O ×4 at 0.5454 0.0000 0.6184; neighbours 3 Co at 1.90 Å, 3 Li at 2.16–2.27 Å
O ×4 at 0.3145 0.5000 0.4605; neighbours 6 Li at 2.01–2.12 Å
O ×4 at 0.5888 0.5000 0.3217; neighbours 3 Co at 1.92 Å, 3 Li at 2.04–2.09 Å
O ×4 at 0.4232 0.0000 0.1763; neighbours 3 Mn at 1.92–2.17 Å, 3 Li at 2.07–2.09 Å
O ×4 at 0.1831 0.5000 0.0388; neighbours 3 Co at 1.92 Å, 3 Li at 2.08–2.11 Å
O ×4 at 0.4507 0.5000 0.9010; neighbours 3 Co at 1.92 Å, 3 Li at 2.07–2.12 Å
Volume 116.2 Å³ per formula unit, formation energy -2409 kJ/mol